# RuC polymorphs (computed, ±7 meV/atom)

A) P-6m2, 19.5 Å³ per formula unit, energy above the lowest 262 meV/atom; a = 2.897 Å, c = 2.677 Å
   Ru (0.333, 0.667, 0.500): 6 C at 2.14 Å, 8 Ru at 2.68–2.90 Å
   C (0.000, 0.000, 0.000): 6 Ru at 2.14 Å

B) R-3m, 20.5 Å³ per formula unit, energy above the lowest 0 meV/atom; a = 2.758 Å, c = 18.686 Å
   Ru (0.333, 0.667, 0.439): 3 C at 2.03 Å, 9 Ru at 2.76–2.79 Å
   C (0.333, 0.667, 0.629): 1 C at 1.40 Å, 3 Ru at 2.03 Å

C) F-43m, 23.1 Å³ per formula unit, energy above the lowest 187 meV/atom; a = 4.522 Å
   Ru (0.000, 0.500, 0.500): 4 C at 1.96 Å, 12 Ru at 3.20 Å
   C (0.250, 0.750, 0.250): 4 Ru at 1.96 Å

---

# RuC2N2 polymorphs (±0.8 kcal/mol)

a) Pbca, 59.4 Å³ per formula unit, relative energy 0.0 kcal/mol; a = 5.934 Å, b = 7.106 Å, c = 11.269 Å
   Ru (0.502, 0.607, 0.368): 2 C at 1.85–1.88 Å, 4 N at 2.08–2.31 Å
   C (0.753, 0.738, 0.421): 1 N at 1.19 Å, 1 Ru at 1.85 Å
   C (0.399, 0.844, 0.317): 1 N at 1.20 Å, 1 Ru at 1.88 Å
   N (0.884, 0.847, 0.460): 1 C at 1.19 Å, 2 Ru at 2.08–2.23 Å
   N (0.336, 0.999, 0.292): 1 C at 1.20 Å, 2 Ru at 2.19–2.31 Å
b) P4_2/mnm, 64.9 Å³ per formula unit, relative energy 7.4 kcal/mol; a = 6.662 Å, c = 2.924 Å
   Ru (0.000, 0.000, 0.500): 2 C at 1.99 Å, 4 N at 2.12 Å
   C (0.788, 0.212, 0.500): 1 N at 1.18 Å, 1 Ru at 1.99 Å
   N (0.663, 0.337, 0.500): 1 C at 1.18 Å, 2 Ru at 2.12 Å

---

# RuF3 polymorphs (±7 meV/atom)

a) P-1, 59.9 Å³ per formula unit, energy above the lowest 227 meV/atom
   Ru: 6 F at 1.89–2.42 Å
   Ru: 6 F at 1.88–2.42 Å
   F: 2 Ru at 1.88–2.42 Å
   F: 2 Ru at 2.01 Å
   F: 2 Ru at 1.89–2.42 Å

b) R-3c, 48.0 Å³ per formula unit, energy above the lowest 0 meV/atom
   Ru: 6 F at 1.98 Å
   F: 2 Ru at 1.98 Å